Relaxed crystal structures (calculated, machine-learned potential, ±1.2 kcal/mol per atom)

TbNiGa3
Space group I4mm (No. 107), 10 atoms in the conventional cell
Cell: a = 4.110 Å, c = 10.202 Å
Tb ×2 at 0.0000 0.0000 0.0098; neighbours 12 Ga at 3.03–3.29 Å, 5 Ni at 3.23–3.70 Å, 4 Tb at 4.11 Å
Ga ×4 at 0.0000 0.5000 0.2611; neighbours 2 Ni at 2.35 Å, 6 Ga at 2.66–2.91 Å, 4 Tb at 3.26–3.29 Å
Ga ×2 at 0.5000 0.5000 0.0954; neighbours 1 Ni at 2.27 Å, 4 Ga at 2.66 Å, 4 Tb at 3.03 Å
Ni ×2 at 0.0000 0.0000 0.3726; neighbours 5 Ga at 2.27–2.35 Å, 5 Tb at 3.23–3.70 Å
Volume 86.2 Å³ per formula unit, formation energy -77 kcal/mol
Same arrangement of atoms: DyNiGa3, CePdGa3, PrCuAl3, SmNiGa3

---

Tb2Ni2Ga
Space group Immm (No. 71), 10 atoms in the conventional cell
Cell: a = 4.167 Å, b = 5.328 Å, c = 8.300 Å
Tb ×4 at 0.5000 0.0000 0.2985; neighbours 6 Ni at 2.85–2.95 Å, 4 Ga at 3.15–3.24 Å, 7 Tb at 3.35–4.17 Å
Ga ×2 at 0.5000 0.5000 0.5000; neighbours 4 Ni at 2.52 Å, 8 Tb at 3.15–3.24 Å
Ni ×4 at 0.0000 0.2345 0.5000; neighbours 2 Ni at 2.50–2.83 Å, 2 Ga at 2.52 Å, 6 Tb at 2.85–2.95 Å
Volume 92.1 Å³ per formula unit, formation energy -67 kcal/mol

---

Tb6Ni2Ga
Space group Immm (No. 71), 36 atoms in the conventional cell
Cell: a = 9.182 Å, b = 9.502 Å, c = 9.998 Å
Tb ×8 at 0.5000 0.8047 0.2370; neighbours 2 Ni at 2.78–3.22 Å, 2 Ga at 3.01–3.22 Å, 12 Tb at 3.47–4.74 Å
Tb ×8 at 0.6960 0.5000 0.1740; neighbours 3 Ni at 2.72–2.89 Å, 1 Ga at 3.29 Å, 10 Tb at 3.47–3.69 Å
Tb ×8 at 0.2154 0.1816 0.0000; neighbours 3 Ni at 2.89–3.05 Å, 2 Ga at 3.13–3.62 Å, 10 Tb at 3.45–3.96 Å
Ga ×2 at 0.5000 0.0000 0.0000; neighbours 8 Tb at 3.01–3.13 Å
Ga ×2 at 0.5000 0.0000 0.5000; neighbours 12 Tb at 3.22–3.62 Å
Ni ×4 at 0.0000 0.1519 0.5000; neighbours 8 Tb at 2.78–3.05 Å, 1 Ni at 2.89 Å
Ni ×4 at 0.0000 0.0000 0.8783; neighbours 1 Ni at 2.43 Å, 8 Tb at 2.72–3.22 Å
Volume 218.1 Å³ per formula unit, formation energy -73 kcal/mol

---

Tb3Ni6Ga2
Space group Im-3m (No. 229), 44 atoms in the conventional cell
Cell: a = 8.861 Å
Tb ×12 at 0.5000 0.5000 0.2105; neighbours 8 Ni at 2.77–3.01 Å, 4 Ga at 3.15 Å, 5 Tb at 3.63–3.73 Å
Ga ×8 at 0.7500 0.7500 0.2500; neighbours 6 Ni at 2.47 Å, 6 Tb at 3.15 Å
Ni ×24 at 0.8366 0.8366 0.5000; neighbours 2 Ga at 2.47 Å, 6 Ni at 2.56–2.90 Å, 4 Tb at 2.77–3.01 Å
Volume 173.9 Å³ per formula unit, formation energy -143 kcal/mol
Same arrangement of atoms: Y3Ni6Al2, Pr3Ni6Si2, Sm3Ni6Al2, Tb3Ni6Al2